## Relaxed crystal structure (calculated, ±3 kJ/mol per atom)

Cs2ScInI6
Space group Fm-3m (No. 225), 40 atoms in the conventional cell
Cell: a = 12.179 Å
Cs ×8 at 0.2500 0.7500 0.2500; neighbours 12 I at 4.31 Å
Sc ×4 at 0.5000 0.0000 0.5000; neighbours 6 I at 2.85 Å
In ×4 at 0.5000 0.5000 0.5000; neighbours 6 I at 3.23 Å
I ×24 at 0.2344 0.5000 0.5000; neighbours 1 Sc at 2.85 Å, 1 In at 3.23 Å, 4 Cs at 4.31 Å
Volume 451.6 Å³ per formula unit, formation energy -1335 kJ/mol
Same arrangement of atoms: K2HgAsCl6, K2LuAuCl6, Cs2HgAlBr6, Cs2CuCeI6

## Relaxed crystal structures (±0.07 eV per atom)

### YMnFeO5
Space group Pbam (No. 55), 32 atoms in the conventional cell
Cell: a = 7.242 Å, b = 8.500 Å, c = 5.672 Å
Y ×4 at 0.8670 0.3306 0.5000; neighbours 8 O at 2.30–2.46 Å
Mn ×4 at 0.5000 0.5000 0.2503; neighbours 6 O at 1.88–1.90 Å
Fe ×4 at 0.6087 0.1463 0.0000; neighbours 5 O at 1.86–1.98 Å
O ×4 at 0.5000 0.0000 0.2329; neighbours 2 Fe at 1.98 Å, 2 Y at 2.30 Å
O ×4 at 0.8499 0.0694 0.0000; neighbours 1 Fe at 1.86 Å, 2 Mn at 1.88 Å
O ×8 at 0.6058 0.2968 0.2587; neighbours 1 Mn at 1.89 Å, 1 Fe at 1.95 Å, 2 Y at 2.35–2.46 Å
O ×4 at 0.8384 0.0572 0.5000; neighbours 2 Mn at 1.90 Å, 2 Y at 2.33–2.43 Å
Volume 87.3 Å³ per formula unit, formation energy -20.47 eV per formula unit

---

### CeThN2
Space group R-3m (No. 166), 12 atoms in the conventional cell
Cell: a = 3.633 Å, c = 17.747 Å
Ce ×3 at 0.0000 0.0000 0.0000; neighbours 6 N at 2.61 Å
Th ×3 at 0.6667 0.3333 0.8333; neighbours 6 N at 2.53 Å
N ×6 at 0.3333 0.6667 0.9127; neighbours 3 Th at 2.53 Å, 3 Ce at 2.61 Å
Volume 67.6 Å³ per formula unit, formation energy -6.67 eV per formula unit